## Median bond lengths in relaxed crystals (calculated)

bond,neighbours,"average length, median (Å)","average length, middle 80% (Å)",crystals,example
Li–Se,6,2.82,2.67–2.87,37,LiHoSe2
Na–Se,6,3.02,2.92–3.13,99,NaEuSe2
K–Se,6,3.36,3.25–3.44,45,K4B9Se9
Rb–Se,6,3.45,3.39–3.65,30,Rb2PdSe2
Cs–Se,6,3.67,3.54–3.91,17,Cs3BiSe3

---

## Reactions of solids, 0 K

3 Li2Se + 2 Na3N → 2 Li3N + 3 Na2Se   -3.45 ± 0.6 eV
SrI2 + ZnBr2 → SrBr2 + ZnI2   -0.40 ± 0.04 eV
4 RbBr + ZrS2 → 2 Rb2S + ZrBr4   6.84 ± 0.3 eV
3 Na2O + Al2S3 → 3 Na2S + Al2O3   -9.53 ± 0.3 eV
3 KBr + LaCl3 → 3 KCl + LaBr3   0.42 ± 0.07 eV
3 K2Se + 2 ScCl3 → 6 KCl + Sc2Se3   -5.78 ± 0.5 eV
3 MgBr2 + Lu2S3 → 3 MgS + 2 LuBr3   1.21 ± 0.3 eV
2 NaBr + CdCl2 → 2 NaCl + CdBr2   -0.27 ± 0.05 eV
4 K3N + 3 ZrSe2 → 6 K2Se + Zr3N4   -28.85 ± 0.9 eV
6 CsBr + Gd2Se3 → 3 Cs2Se + 2 GdBr3   7.27 ± 0.5 eV

---

## Mixtures of solids and their lowest-energy products at 0 K

Li2Se + Ir: no products of lower energy found
Pm2O3 + 2 Lu = 2 Pm + Lu2O3   -0.86 ± 0.14 eV
MoO3 + Ru: no products of lower energy found
GaF3 + W: no products of lower energy found